Crystal structures (computed, ±0.03 eV/atom)

Na2La3Nb5Si6S6O48
Space group P1 (No. 1), 210 atoms in the conventional cell
Cell: a = 8.670 Å, b = 15.002 Å, c = 23.787 Å, α = 89.72 °, β = 89.87 °, γ = 89.53 °
Na: neighbours 4 to 6 O at 2.22–3.02 Å
La: neighbours 6 to 8 O at 2.12–3.33 Å
Nb: neighbours 6 O at 1.80–2.41 Å
Si: neighbours 4 O at 1.55–1.71 Å
S: neighbours 4 O at 1.43–1.53 Å
O: neighbours 0 to 1 Si at 1.55–1.71 Å, 0 to 2 La at 2.12–3.33 Å, 0 to 1 Na at 2.22–3.02 Å, 0 to 1 S at 1.43–1.53 Å, 0 to 1 Nb at 1.80–2.41 Å
Volume 1031.2 Å³ per formula unit, formation energy -2.525 eV/atom

---

Na6La2Nb6Si9S3O48
Space group P1 (No. 1), 222 atoms in the conventional cell
Cell: a = 8.956 Å, b = 15.412 Å, c = 22.334 Å, α = 89.57 °, β = 89.83 °, γ = 89.98 °
Na: neighbours 5 to 8 O at 2.27–3.03 Å
La: neighbours 6 O at 2.23–2.69 Å
Nb: neighbours 6 O at 1.82–2.42 Å
Si: neighbours 4 O at 1.57–1.72 Å
S: neighbours 4 O at 1.44–1.52 Å
O: neighbours 0 to 1 Si at 1.57–1.72 Å, 0 to 1 Nb at 1.82–2.42 Å, 0 to 1 S at 1.44–1.52 Å, 0 to 1 La at 2.23–2.69 Å, 0 to 3 Na at 2.27–3.03 Å
Volume 1027.6 Å³ per formula unit, formation energy -2.714 eV/atom

---

Na10La6Nb2Si7S5O48
Space group P1 (No. 1), 234 atoms in the conventional cell
Cell: a = 9.012 Å, b = 16.058 Å, c = 22.600 Å, α = 90.06 °, β = 90.08 °, γ = 90.61 °
Na: neighbours 5 to 8 O at 2.21–3.04 Å
La: neighbours 6 to 9 O at 2.16–3.39 Å
Nb: neighbours 6 O at 1.84–2.37 Å
Si: neighbours 4 O at 1.57–1.73 Å
S: neighbours 4 O at 1.42–1.54 Å
O: neighbours 0 to 1 Si at 1.57–1.73 Å, 0 to 3 Na at 2.21–3.04 Å, 0 to 2 La at 2.16–3.39 Å, 0 to 1 S at 1.42–1.54 Å, 0 to 1 Nb at 1.84–2.37 Å
Volume 1090.2 Å³ per formula unit, formation energy -2.720 eV/atom

---

Crystal structure (±0.03 eV per atom)

NaLaScNbO6
Space group C2/m (No. 12), 40 atoms in the conventional cell
Cell: a = 7.891 Å, b = 8.001 Å, c = 7.987 Å, β = 90.14 °
Na ×4 at 0.0000 0.7470 0.0000
La ×4 at 0.0000 0.7460 0.5000
Sc ×4 at 0.2523 0.5000 0.7549
Nb ×4 at 0.2488 0.5000 0.2360
O ×8 at 0.7485 0.7433 0.7235
O ×4 at 0.3083 0.5000 0.0089
O ×4 at 0.5061 0.5000 0.6835
O ×4 at 0.1896 0.5000 0.4983
O ×4 at 0.9921 0.5000 0.7969
Volume 126.1 Å³ per formula unit, formation energy -33.55 eV per formula unit